Crystal structures (computed, machine-learned potential, ±0.05 eV/atom)

Mn2OF3
Space group C2/m (No. 12), 48 atoms in the conventional cell
Cell: a = 19.255 Å, b = 6.135 Å, c = 4.798 Å, β = 91.08 °
Mn ×8 at 0.3744 0.2457 0.4991; neighbours 2 O at 1.88 Å, 4 F at 2.00–2.09 Å
Mn ×2 at 0.0000 0.5000 0.0000; neighbours 4 F at 2.09 Å, 2 O at 2.25 Å
Mn ×4 at 0.2594 0.5000 0.0369; neighbours 1 O at 2.02 Å, 5 F at 2.11–2.16 Å
Mn ×2 at 0.5000 0.5000 0.0000; neighbours 6 F at 2.00–2.10 Å
O ×4 at 0.4164 0.0000 0.6666; neighbours 3 Mn at 1.88–2.25 Å
O ×4 at 0.1651 0.0000 0.6640; neighbours 3 Mn at 1.90–2.02 Å
F ×8 at 0.3017 0.2495 0.7924; neighbours 3 Mn at 2.00–2.11 Å
F ×8 at 0.0518 0.7488 0.7928; neighbours 3 Mn at 2.01–2.10 Å
F ×4 at 0.4263 0.5000 0.7014; neighbours 3 Mn at 2.00–2.08 Å
F ×4 at 0.1795 0.5000 0.7157; neighbours 3 Mn at 2.09–2.16 Å
Volume 70.8 Å³ per formula unit, formation energy -2.614 eV/atom

Mg4Si3
Space group P1 (No. 1), 14 atoms in the conventional cell
Cell: a = 5.052 Å, b = 7.478 Å, c = 8.136 Å, α = 63.27 °, β = 89.58 °, γ = 76.07 °
Mg ×1 at 0.3588 0.5264 0.2164; neighbours 5 Si at 2.82–3.05 Å, 5 Mg at 3.01–3.51 Å
Mg ×1 at 0.9718 0.9451 0.8119; neighbours 5 Si at 2.82–3.04 Å, 7 Mg at 2.90–3.51 Å
Mg ×1 at 0.9126 0.2184 0.3757; neighbours 5 Si at 2.71–3.05 Å, 6 Mg at 3.01–3.44 Å
Mg ×1 at 0.5763 0.4249 0.6903; neighbours 6 Si at 2.64–3.10 Å, 7 Mg at 3.04–3.52 Å
Mg ×1 at 0.4494 0.9374 0.3634; neighbours 6 Si at 2.73–3.07 Å, 5 Mg at 2.98–3.44 Å
Mg ×1 at 0.0233 0.4240 0.9558; neighbours 4 Si at 2.70–2.94 Å, 7 Mg at 2.97–3.52 Å
Mg ×1 at 0.0200 0.7434 0.5693; neighbours 5 Si at 2.64–3.07 Å, 7 Mg at 2.95–3.48 Å
Mg ×1 at 0.4505 0.9822 0.9768; neighbours 7 Si at 2.72–3.10 Å, 6 Mg at 2.90–3.42 Å
Si ×1 at 0.4730 0.1317 0.5760; neighbours 2 Si at 2.39–2.46 Å, 7 Mg at 2.73–3.05 Å
Si ×1 at 0.5185 0.7590 0.7715; neighbours 1 Si at 2.46 Å, 8 Mg at 2.81–3.07 Å
Si ×1 at 0.8241 0.6142 0.3200; neighbours 2 Si at 2.46–2.54 Å, 7 Mg at 2.71–3.10 Å
Si ×1 at 0.0971 0.3547 0.6316; neighbours 2 Si at 2.39–2.54 Å, 7 Mg at 2.64–3.08 Å
Si ×1 at 0.5978 0.2550 0.0684; neighbours 1 Si at 2.48 Å, 7 Mg at 2.70–2.84 Å
Si ×1 at 0.9766 0.9335 0.1729; neighbours 2 Si at 2.46–2.48 Å, 7 Mg at 2.87–3.07 Å
Volume 132.3 Å³ per formula unit, formation energy 0.059 eV/atom

BaNd
Space group P-6m2 (No. 187), 2 atoms in the conventional cell
Cell: a = 3.912 Å, c = 6.504 Å
Ba ×1 at 0.0000 0.0000 0.5000; neighbours 6 Ba at 3.91 Å, 6 Nd at 3.96 Å
Nd ×1 at 0.6667 0.3333 0.0000; neighbours 6 Nd at 3.91 Å, 6 Ba at 3.96 Å
Volume 86.2 Å³ per formula unit, formation energy 0.260 eV/atom
Same arrangement of atoms: HfTi, SmPu, KSm, RuCo

C3As4Te6N3F24
Space group C2/m (No. 12), 160 atoms in the conventional cell
Cell: a = 14.557 Å, b = 9.743 Å, c = 19.422 Å, β = 107.21 °
Te ×8 at 0.1532 0.1608 0.6714; neighbours 3 Te at 2.70–3.13 Å
Te ×8 at 0.6740 0.8415 0.3533; neighbours 3 Te at 2.70–3.09 Å
Te ×8 at 0.8158 0.3377 0.7838; neighbours 3 Te at 2.70–3.16 Å
As ×4 at 0.8658 0.0000 0.5454; neighbours 6 F at 1.71–1.73 Å
As ×4 at 0.5011 0.5000 0.8018; neighbours 6 F at 1.71–1.74 Å
As ×4 at 0.4079 0.0000 0.2444; neighbours 6 F at 1.71–1.75 Å
As ×2 at 0.0000 0.5000 0.5000; neighbours 6 F at 1.72–1.74 Å
As ×2 at 0.0000 0.5000 0.0000; neighbours 6 F at 1.71–1.75 Å
C ×4 at 0.0498 0.0000 0.0111; neighbours 1 N at 1.16 Å, 1 C at 1.39 Å
C ×8 at 0.7541 0.2741 0.9675; neighbours 1 N at 1.15 Å, 1 C at 1.38 Å
N ×4 at 0.3670 0.5000 0.9707; neighbours 1 C at 1.16 Å
N ×8 at 0.7615 0.3142 0.9135; neighbours 1 C at 1.15 Å
F ×8 at 0.7173 0.6252 0.4929; neighbours 1 As at 1.72 Å
F ×8 at 0.0505 0.1257 0.4182; neighbours 1 As at 1.72 Å
F ×8 at 0.3465 0.1272 0.1895; neighbours 1 As at 1.71 Å
F ×4 at 0.1738 0.5000 0.7077; neighbours 1 As at 1.71 Å
F ×4 at 0.5746 0.0000 0.4447; neighbours 1 As at 1.74 Å
F ×4 at 0.0000 0.6764 0.0000; neighbours 1 As at 1.72 Å
F ×4 at 0.4029 0.0000 0.0328; neighbours 1 As at 1.71 Å
F ×8 at 0.4751 0.1235 0.3034; neighbours 1 As at 1.75 Å
F ×8 at 0.9296 0.3748 0.4474; neighbours 1 As at 1.72 Å
F ×4 at 0.8758 0.0000 0.1854; neighbours 1 As at 1.73 Å
F ×4 at 0.6216 0.5000 0.2152; neighbours 1 As at 1.72 Å
F ×4 at 0.0042 0.5000 0.7989; neighbours 1 As at 1.73 Å
F ×8 at 0.4875 0.3737 0.1349; neighbours 1 As at 1.71 Å
F ×4 at 0.6721 0.5000 0.3793; neighbours 1 As at 1.71 Å
F ×4 at 0.5772 0.0000 0.0881; neighbours 1 As at 1.75 Å
F ×8 at 0.9908 0.1246 0.7359; neighbours 1 As at 1.74 Å
F ×4 at 0.9008 0.0000 0.4674; neighbours 1 As at 1.73 Å
Volume 657.8 Å³ per formula unit, formation energy -1.549 eV/atom

PtAl
Space group P2_13 (No. 198), 8 atoms in the conventional cell
Cell: a = 4.855 Å
Al ×4 at 0.8441 0.8441 0.8441; neighbours 7 Pt at 2.59–2.61 Å, 6 Al at 3.00 Å
Pt ×4 at 0.1531 0.1531 0.1531; neighbours 7 Al at 2.59–2.61 Å, 6 Pt at 3.00 Å
Volume 28.6 Å³ per formula unit, formation energy -1.048 eV/atom
Same arrangement of atoms: MgPt, HfSn, RhSn, PdGa

CaEuGaZrO6
Space group F-43m (No. 216), 40 atoms in the conventional cell
Cell: a = 7.884 Å
Ca ×4 at 0.7500 0.7500 0.7500; neighbours 12 O at 2.79 Å
Eu ×4 at 0.7500 0.7500 0.2500; neighbours 12 O at 2.79 Å
Zr ×4 at 0.0000 0.5000 0.0000; neighbours 6 O at 2.02 Å
Ga ×4 at 0.0000 0.0000 0.0000; neighbours 6 O at 1.92 Å
O ×24 at 0.2432 0.0000 0.0000; neighbours 1 Ga at 1.92 Å, 1 Zr at 2.02 Å, 2 Eu at 2.79 Å, 2 Ca at 2.79 Å
Volume 122.5 Å³ per formula unit, formation energy -3.059 eV/atom
Same arrangement of atoms: KLaYNbO6, NaSrDyMnO6, NaTbEuSbO6, SrEuFeSbO6

Rb2CuLuCl6
Space group Fm-3m (No. 225), 40 atoms in the conventional cell
Cell: a = 10.168 Å
Rb ×8 at 0.2500 0.7500 0.2500; neighbours 12 Cl at 3.59 Å
Lu ×4 at 0.5000 0.5000 0.0000; neighbours 6 Cl at 2.56 Å
Cu ×4 at 0.5000 0.0000 0.0000; neighbours 6 Cl at 2.53 Å
Cl ×24 at 0.7514 0.5000 0.0000; neighbours 1 Cu at 2.53 Å, 1 Lu at 2.56 Å, 4 Rb at 3.59 Å
Volume 262.8 Å³ per formula unit, formation energy -2.123 eV/atom
Same arrangement of atoms: Cs2HgYI6, Na2CuScCl6, Rb2LiMoCl6, Rb2LiErCl6

BaNiF4
Space group Cmc2_1 (No. 36), 24 atoms in the conventional cell
Cell: a = 4.142 Å, b = 14.398 Å, c = 5.778 Å
Ba ×4 at 0.0000 0.6462 0.9616; neighbours 11 F at 2.60–3.28 Å
Ni ×4 at 0.0000 0.9122 0.0004; neighbours 6 F at 1.95–2.07 Å
F ×4 at 0.0000 0.8325 0.7284; neighbours 1 Ni at 1.95 Å, 3 Ba at 2.60–3.00 Å
F ×4 at 0.0000 0.5803 0.5057; neighbours 2 Ni at 2.07 Å, 3 Ba at 2.80–3.28 Å
F ×4 at 0.0000 0.9736 0.3144; neighbours 2 Ni at 1.96–2.02 Å, 2 Ba at 2.83 Å
F ×4 at 0.0000 0.8014 0.1993; neighbours 1 Ni at 1.97 Å, 3 Ba at 2.62–2.68 Å
Volume 86.1 Å³ per formula unit, formation energy -3.251 eV/atom

---

Crystal structures (±1.2 kcal/mol per atom)

### FePd3
Space group Pm-3m (No. 221), 4 atoms in the conventional cell
Cell: a = 3.834 Å
Fe ×1 at 0.0000 0.0000 0.0000; neighbours 12 Pd at 2.71 Å
Pd ×3 at 0.0000 0.5000 0.5000; neighbours 8 Pd at 2.71 Å, 4 Fe at 2.71 Å
Volume 56.3 Å³ per formula unit, formation energy -15 kcal/mol

### Li3Co2MnO6
Space group P-1 (No. 2), 24 atoms in the conventional cell
Cell: a = 2.861 Å, b = 7.547 Å, c = 9.625 Å, α = 93.45 °, β = 97.49 °, γ = 99.67 °
Li ×2 at 0.2632 0.7444 0.7456; neighbours 6 O at 2.01–2.22 Å
Li ×2 at 0.3930 0.5818 0.2465; neighbours 6 O at 1.99–2.30 Å
Li ×2 at 0.9255 0.0894 0.7492; neighbours 6 O at 2.05–2.21 Å
Mn ×1 at 0.0000 0.5000 0.5000; neighbours 6 O at 1.90–2.13 Å
Mn ×1 at 0.5000 0.0000 0.0000; neighbours 6 O at 1.89–1.93 Å
Co ×2 at 0.1620 0.3437 0.0015; neighbours 6 O at 1.99–2.11 Å
Co ×2 at 0.6816 0.8365 0.5009; neighbours 6 O at 1.91–1.94 Å
O ×2 at 0.5394 0.1971 0.8870; neighbours 1 Mn at 1.89 Å, 2 Co at 2.04–2.07 Å, 3 Li at 2.05–2.17 Å
O ×2 at 0.0795 0.7165 0.3925; neighbours 2 Co at 1.94 Å, 1 Mn at 1.98 Å, 3 Li at 2.06–2.30 Å
O ×2 at 0.2208 0.5418 0.8726; neighbours 3 Li at 1.99–2.02 Å, 3 Co at 1.99–2.03 Å
O ×2 at 0.7190 0.0429 0.3947; neighbours 3 Co at 1.91 Å, 3 Li at 2.12–2.21 Å
O ×2 at 0.9009 0.8909 0.8882; neighbours 2 Mn at 1.92 Å, 3 Li at 2.07–2.22 Å, 1 Co at 2.11 Å
O ×2 at 0.3331 0.3670 0.3853; neighbours 2 Mn at 1.90–2.13 Å, 1 Co at 1.94 Å, 3 Li at 2.01–2.16 Å
Volume 101.2 Å³ per formula unit, formation energy -513 kcal/mol

### CsZrOF5
Space group P-1 (No. 2), 16 atoms in the conventional cell
Cell: a = 5.519 Å, b = 6.718 Å, c = 7.924 Å, α = 71.45 °, β = 78.07 °, γ = 85.75 °
Cs ×2 at 0.3597 0.6210 0.7499; neighbours 10 F at 2.99–3.40 Å, 3 O at 3.43–3.82 Å
Zr ×2 at 0.7886 0.0774 0.8460; neighbours 7 F at 1.98–2.19 Å, 1 O at 2.53 Å
O ×2 at 0.1025 0.2623 0.5686; neighbours 1 Zr at 2.53 Å, 3 Cs at 3.43–3.82 Å
F ×2 at 0.6085 0.2326 0.6518; neighbours 1 Zr at 1.98 Å, 2 Cs at 2.99–3.10 Å
F ×2 at 0.8757 0.8750 0.7077; neighbours 1 Zr at 1.98 Å, 2 Cs at 3.08–3.33 Å
F ×2 at 0.1604 0.0003 0.8743; neighbours 2 Zr at 2.12–2.18 Å, 1 Cs at 3.07 Å
F ×2 at 0.8930 0.3589 0.8410; neighbours 1 Zr at 2.00 Å, 3 Cs at 3.06–3.40 Å
F ×2 at 0.5458 0.8234 0.9975; neighbours 2 Zr at 2.13–2.19 Å, 2 Cs at 3.08–3.10 Å
Volume 136.3 Å³ per formula unit, formation energy -551 kcal/mol